# Relaxed crystal structures (calculated, machine-learned potential, ±3 kJ/mol per atom)

### FeBiO3
Space group Cm (No. 8), 10 atoms in the conventional cell
Cell: a = 5.340 Å, b = 5.317 Å, c = 4.693 Å, β = 93.05 °
Fe ×2 at 0.1490 0.5000 0.2827
Bi ×2 at 0.5869 0.5000 0.8544
O ×4 at 0.9046 0.2450 0.1510
O ×2 at 0.1829 0.5000 0.6753
Volume 66.5 Å³ per formula unit, formation energy -691 kJ/mol

---

### FeBi25O39
Space group R3 (No. 146), 195 atoms in the conventional cell
Cell: a = 14.391 Å, c = 17.364 Å
Fe ×3 at 0.0000 0.0000 0.4978
Bi ×9 at 0.1535 0.1456 0.8311
Bi ×9 at 0.2673 0.2289 0.5551
Bi ×9 at 0.4812 0.1658 0.5009
Bi ×9 at 0.1553 0.9824 0.6583
Bi ×9 at 0.2141 0.9398 0.4534
Bi ×9 at 0.4349 0.3730 0.3886
Bi ×3 at 0.0000 0.0000 0.0220
Bi ×9 at 0.1556 0.1417 0.3360
Bi ×9 at 0.3995 0.1175 0.2911
O ×9 at 0.2575 0.5248 0.6279
O ×9 at 0.3594 0.3729 0.6229
O ×9 at 0.1589 0.1976 0.7084
O ×9 at 0.1275 0.2559 0.5619
O ×3 at 0.0000 0.0000 0.8051
O ×9 at 0.3261 0.0481 0.5318
O ×3 at 0.0000 0.0000 0.6058
O ×9 at 0.1404 0.0606 0.4572
O ×9 at 0.2831 0.9475 0.7013
O ×9 at 0.2855 0.8317 0.4661
O ×9 at 0.2901 0.3183 0.4557
O ×9 at 0.4188 0.2102 0.3943
O ×9 at 0.1585 0.2025 0.2105
O ×9 at 0.2153 0.0461 0.2968
O ×3 at 0.0000 0.0000 0.3047
Volume 1038.0 Å³ per formula unit, formation energy -7564 kJ/mol

---

### FeBiO3
Space group C2/m (No. 12), 60 atoms in the conventional cell
Cell: a = 17.647 Å, b = 7.815 Å, c = 5.541 Å, β = 108.04 °
Fe ×4 at 0.7500 0.7500 0.0000
Fe ×8 at 0.5824 0.7516 0.3471
Bi ×4 at 0.7536 0.0000 0.4658
Bi ×4 at 0.5837 0.0000 0.8937
Bi ×4 at 0.5866 0.5000 0.8833
O ×4 at 0.6150 0.0000 0.3138
O ×4 at 0.0000 0.2811 0.5000
O ×8 at 0.6794 0.7228 0.6322
O ×8 at 0.8466 0.7899 0.8963
O ×4 at 0.5000 0.8175 0.0000
O ×4 at 0.5581 0.5000 0.2457
O ×4 at 0.7300 0.0000 0.0415
Volume 60.5 Å³ per formula unit, formation energy -694 kJ/mol


# Relaxed crystal structures (±0.03 eV/atom)

### FeBi2PO8
Space group C2/c (No. 15), 48 atoms in the conventional cell
Cell: a = 10.942 Å, b = 6.849 Å, c = 9.380 Å, β = 117.59 °
Fe ×4 at 0.0000 0.5000 0.0000; neighbours 6 O at 1.78–1.92 Å
Bi ×8 at 0.7292 0.4596 0.5951; neighbours 5 O at 2.10–2.63 Å
P ×4 at 0.5000 0.3059 0.7500; neighbours 4 O at 1.50–1.56 Å
O ×8 at 0.6142 0.4267 0.7485; neighbours 1 P at 1.50 Å, 1 Bi at 2.32 Å
O ×8 at 0.4272 0.8221 0.0958; neighbours 1 P at 1.56 Å, 1 Fe at 1.89 Å, 1 Bi at 2.63 Å
O ×8 at 0.8479 0.3363 0.4702; neighbours 1 Fe at 1.92 Å, 2 Bi at 2.17–2.28 Å
O ×8 at 0.8977 0.3787 0.8139; neighbours 1 Fe at 1.78 Å, 1 Bi at 2.10 Å
Volume 155.8 Å³ per formula unit, formation energy -1.477 eV/atom

### PbFeBiPO7
Space group P1 (No. 1), 11 atoms in the conventional cell
Cell: a = 4.490 Å, b = 5.776 Å, c = 6.541 Å, α = 104.93 °, β = 90.72 °, γ = 110.99 °
Fe ×1 at 0.9390 0.9696 0.9556; neighbours 5 O at 1.68–2.04 Å
Bi ×1 at 0.6968 0.4570 0.2478; neighbours 5 O at 2.09–2.57 Å
P ×1 at 0.4494 0.9740 0.5820; neighbours 4 O at 1.52–1.55 Å
Pb ×1 at 0.2294 0.4852 0.7887; neighbours 7 O at 2.35–3.09 Å
O ×1 at 0.8594 0.6448 0.9874; neighbours 1 Fe at 1.85 Å, 1 Bi at 2.24 Å, 2 Pb at 2.41–2.82 Å
O ×1 at 0.2473 0.3030 0.0688; neighbours 1 Fe at 1.87 Å, 1 Bi at 2.09 Å, 1 Pb at 2.35 Å
O ×1 at 0.4096 0.1767 0.4870; neighbours 1 P at 1.52 Å, 1 Bi at 2.57 Å, 1 Pb at 2.64 Å
O ×1 at 0.4468 0.7288 0.4213; neighbours 1 P at 1.53 Å, 1 Bi at 2.32 Å, 1 Pb at 3.09 Å
O ×1 at 0.6629 0.0214 0.1141; neighbours 1 Fe at 1.68 Å, 1 Bi at 2.39 Å
O ×1 at 0.7612 0.1017 0.7405; neighbours 1 P at 1.55 Å, 1 Fe at 2.04 Å, 1 Pb at 2.39 Å
O ×1 at 0.1676 0.8765 0.7130; neighbours 1 P at 1.55 Å, 1 Fe at 1.96 Å, 1 Pb at 2.54 Å
Volume 152.0 Å³ per formula unit, formation energy -1.618 eV/atom

### Sr4PbFe6Bi7O24
Space group P1 (No. 1), 42 atoms in the conventional cell
Cell: a = 5.577 Å, b = 5.610 Å, c = 19.376 Å, α = 81.77 °, β = 89.88 °, γ = 89.83 °
Sr ×1 at 0.4914 0.6471 0.7082; neighbours 9 O at 2.49–3.07 Å
Sr ×1 at 0.0094 0.1374 0.7088; neighbours 9 O at 2.49–3.05 Å
Sr ×1 at 0.9857 0.8583 0.2904; neighbours 9 O at 2.46–3.13 Å
Sr ×1 at 0.5116 0.3483 0.2906; neighbours 9 O at 2.47–3.12 Å
Fe ×1 at 0.5168 0.1079 0.7968; neighbours 6 O at 1.88–2.19 Å
Fe ×1 at 0.9853 0.6068 0.7943; neighbours 6 O at 1.90–2.12 Å
Fe ×1 at 0.0180 0.4070 0.2035; neighbours 6 O at 1.88–2.18 Å
Fe ×1 at 0.4806 0.9031 0.2035; neighbours 6 O at 1.89–2.18 Å
Fe ×1 at 0.0028 0.5169 0.0001; neighbours 6 O at 1.93–2.12 Å
Fe ×1 at 0.4982 0.0163 0.0009; neighbours 6 O at 1.93–2.10 Å
Bi ×1 at 0.4510 0.2415 0.5752; neighbours 3 O at 2.09–2.11 Å
Bi ×1 at 0.4817 0.7425 0.4236; neighbours 3 O at 2.11–2.20 Å
Bi ×1 at 0.0135 0.3352 0.4235; neighbours 3 O at 2.11–2.22 Å
Bi ×1 at 0.4850 0.6349 0.8960; neighbours 5 O at 2.18–2.71 Å
Bi ×1 at 0.0189 0.1325 0.8968; neighbours 5 O at 2.16–2.80 Å
Bi ×1 at 0.9764 0.0333 0.1018; neighbours 7 O at 2.18–2.83 Å
Bi ×1 at 0.5248 0.5308 0.1013; neighbours 7 O at 2.18–2.86 Å
Pb ×1 at 0.0319 0.6886 0.5747; neighbours 4 O at 2.18–3.07 Å
O ×1 at 0.7488 0.8526 0.7871; neighbours 2 Fe at 1.90–1.96 Å, 2 Sr at 2.50 Å, 1 Bi at 2.71 Å
O ×1 at 0.2344 0.3179 0.8068; neighbours 2 Fe at 1.99–2.12 Å, 1 Bi at 2.25 Å, 2 Sr at 2.60–2.85 Å
O ×1 at 0.7475 0.3542 0.7837; neighbours 2 Fe at 1.88–1.98 Å, 2 Sr at 2.49 Å, 1 Bi at 2.80 Å
O ×1 at 0.2657 0.8206 0.8082; neighbours 2 Fe at 2.02–2.13 Å, 1 Bi at 2.23 Å, 2 Sr at 2.61–2.82 Å
O ×1 at 0.7353 0.6304 0.1927; neighbours 2 Fe at 2.00–2.12 Å, 1 Bi at 2.26 Å, 2 Sr at 2.61–2.81 Å
O ×1 at 0.2490 0.1399 0.2162; neighbours 2 Fe at 1.89–1.96 Å, 2 Sr at 2.46 Å, 1 Bi at 2.83 Å
O ×1 at 0.7609 0.1315 0.1927; neighbours 2 Fe at 2.02–2.14 Å, 1 Bi at 2.26 Å, 2 Sr at 2.58–2.77 Å
O ×1 at 0.2485 0.6396 0.2174; neighbours 2 Fe at 1.88–1.96 Å, 2 Sr at 2.48 Å, 1 Bi at 2.86 Å
O ×1 at 0.4102 0.3618 0.4191; neighbours 2 Bi at 2.19–2.22 Å, 1 Sr at 2.56 Å
O ×1 at 0.0891 0.7186 0.4162; neighbours 2 Bi at 2.18–2.20 Å, 1 Sr at 2.52 Å, 1 Pb at 3.07 Å
O ×1 at 0.0741 0.2773 0.5786; neighbours 1 Bi at 2.11 Å, 1 Pb at 2.31 Å, 1 Sr at 2.56 Å
O ×1 at 0.4517 0.6125 0.5788; neighbours 1 Bi at 2.09 Å, 1 Pb at 2.38 Å, 1 Sr at 2.55 Å
O ×1 at 0.5623 0.0128 0.8997; neighbours 2 Fe at 2.00 Å, 2 Bi at 2.18–2.63 Å
O ×1 at 0.9385 0.5089 0.8988; neighbours 2 Fe at 2.00–2.04 Å, 2 Bi at 2.16–2.62 Å
O ×1 at 0.0647 0.4115 0.1015; neighbours 2 Fe at 1.99 Å, 2 Bi at 2.18–2.65 Å
O ×1 at 0.4330 0.9094 0.1017; neighbours 2 Fe at 1.99 Å, 2 Bi at 2.18–2.64 Å
O ×1 at 0.2268 0.2306 0.9842; neighbours 2 Fe at 1.93–2.09 Å, 2 Bi at 2.19–2.76 Å
O ×1 at 0.7486 0.7333 0.0194; neighbours 2 Fe at 1.93–2.10 Å, 2 Bi at 2.20–2.79 Å
O ×1 at 0.7500 0.2339 0.0200; neighbours 2 Fe at 1.93–2.12 Å, 2 Bi at 2.20–2.75 Å
O ×1 at 0.2721 0.7317 0.9836; neighbours 2 Fe at 1.93–2.10 Å, 2 Bi at 2.20–2.78 Å
O ×1 at 0.4700 0.1400 0.6838; neighbours 1 Bi at 2.10 Å, 1 Fe at 2.19 Å, 4 Sr at 2.61–3.05 Å
O ×1 at 0.0378 0.6628 0.6882; neighbours 1 Fe at 2.05 Å, 1 Pb at 2.18 Å, 4 Sr at 2.56–3.07 Å
O ×1 at 0.9587 0.3385 0.3159; neighbours 1 Bi at 2.11 Å, 1 Fe at 2.18 Å, 4 Sr at 2.54–3.12 Å
O ×1 at 0.5393 0.8415 0.3159; neighbours 1 Bi at 2.11 Å, 1 Fe at 2.18 Å, 4 Sr at 2.54–3.13 Å
Volume 599.9 Å³ per formula unit, formation energy -1.734 eV/atom

### Sr4PbFe4Bi5O18
Space group P1 (No. 1), 32 atoms in the conventional cell
Cell: a = 5.508 Å, b = 5.581 Å, c = 15.563 Å, α = 89.87 °, β = 81.03 °, γ = 89.83 °
Sr ×1 at 0.5973 0.4872 0.7650; neighbours 9 O at 2.46–3.10 Å
Sr ×1 at 0.1048 0.0061 0.7552; neighbours 9 O at 2.47–2.99 Å
Sr ×1 at 0.8954 0.0100 0.2370; neighbours 9 O at 2.46–3.09 Å
Sr ×1 at 0.3834 0.4972 0.2478; neighbours 9 O at 2.46–2.98 Å
Fe ×1 at 0.4396 0.9771 0.1289; neighbours 6 O at 1.88–2.21 Å
Fe ×1 at 0.9349 0.5115 0.1333; neighbours 6 O at 1.91–2.08 Å
Fe ×1 at 0.0498 0.5227 0.8712; neighbours 6 O at 1.88–2.24 Å
Fe ×1 at 0.5529 0.9856 0.8729; neighbours 6 O at 1.90–2.26 Å
Bi ×1 at 0.2787 0.9804 0.4068; neighbours 4 O at 2.09–2.92 Å
Bi ×1 at 0.6357 0.9831 0.5930; neighbours 3 O at 2.08–2.20 Å
Bi ×1 at 0.2340 0.5131 0.5916; neighbours 3 O at 2.10–2.21 Å
Bi ×1 at 0.9946 0.0752 0.9796; neighbours 6 O at 2.20–2.84 Å
Bi ×1 at 0.4966 0.4324 0.0238; neighbours 7 O at 2.21–2.90 Å
Pb ×1 at 0.8006 0.5107 0.4099; neighbours 4 O at 2.21–3.07 Å
O ×1 at 0.3645 0.0272 0.2716; neighbours 1 Bi at 2.10 Å, 1 Fe at 2.21 Å, 4 Sr at 2.65–2.98 Å
O ×1 at 0.8919 0.4627 0.2676; neighbours 1 Fe at 2.08 Å, 1 Pb at 2.21 Å, 4 Sr at 2.57–3.09 Å
O ×1 at 0.1303 0.4769 0.7269; neighbours 1 Bi at 2.10 Å, 1 Fe at 2.24 Å, 4 Sr at 2.66–2.99 Å
O ×1 at 0.6012 0.0336 0.7270; neighbours 1 Bi at 2.08 Å, 1 Fe at 2.26 Å, 4 Sr at 2.60–3.10 Å
O ×1 at 0.5476 0.0364 0.0004; neighbours 2 Fe at 2.00–2.02 Å, 2 Bi at 2.25–2.44 Å
O ×1 at 0.9384 0.4634 0.0003; neighbours 2 Fe at 2.03–2.08 Å, 2 Bi at 2.20–2.41 Å
O ×1 at 0.6900 0.7563 0.1417; neighbours 2 Fe at 1.88–1.91 Å, 2 Sr at 2.46–2.61 Å, 1 Bi at 2.90 Å
O ×1 at 0.1823 0.2357 0.1136; neighbours 2 Fe at 2.04 Å, 2 Bi at 2.33–2.63 Å, 2 Sr at 2.61–2.91 Å
O ×1 at 0.2029 0.7284 0.1331; neighbours 2 Fe at 1.90 Å, 2 Sr at 2.52–2.66 Å, 1 Bi at 2.72 Å
O ×1 at 0.6518 0.2744 0.1337; neighbours 2 Fe at 2.04 Å, 1 Bi at 2.21 Å, 2 Sr at 2.46–2.69 Å
O ×1 at 0.8060 0.7497 0.8567; neighbours 2 Fe at 1.88–1.90 Å, 2 Sr at 2.46–2.54 Å
O ×1 at 0.2961 0.2506 0.8826; neighbours 2 Fe at 2.03–2.06 Å, 2 Bi at 2.28–2.80 Å, 2 Sr at 2.63–2.75 Å
O ×1 at 0.2976 0.7603 0.8658; neighbours 2 Fe at 1.90 Å, 2 Sr at 2.55–2.59 Å, 1 Bi at 2.84 Å
O ×1 at 0.8247 0.2327 0.8660; neighbours 2 Fe at 2.03–2.05 Å, 1 Bi at 2.30 Å, 2 Sr at 2.47–2.58 Å
O ×1 at 0.2432 0.9080 0.5940; neighbours 3 Bi at 2.20–2.92 Å, 1 Sr at 2.56 Å
O ×1 at 0.6127 0.5923 0.6038; neighbours 2 Bi at 2.17–2.19 Å, 1 Sr at 2.56 Å, 1 Pb at 3.07 Å
O ×1 at 0.4049 0.6261 0.4027; neighbours 1 Bi at 2.09 Å, 1 Pb at 2.29 Å, 1 Sr at 2.54 Å
O ×1 at 0.9155 0.8931 0.3965; neighbours 1 Bi at 2.09 Å, 1 Pb at 2.23 Å, 1 Sr at 2.58 Å
Volume 472.6 Å³ per formula unit, formation energy -1.829 eV/atom

### PbFe3Bi3TiO12
Space group P1 (No. 1), 20 atoms in the conventional cell
Cell: a = 5.364 Å, b = 5.898 Å, c = 9.556 Å, α = 84.20 °, β = 74.40 °, γ = 64.57 °
Ti ×1 at 0.7109 0.5171 0.0092; neighbours 6 O at 1.73–2.58 Å
Fe ×1 at 0.2370 0.2443 0.2440; neighbours 5 O at 1.82–2.07 Å
Fe ×1 at 0.2095 0.7689 0.7509; neighbours 5 O at 1.85–1.99 Å
Fe ×1 at 0.7140 0.0074 0.5091; neighbours 5 O at 1.85–2.03 Å
Bi ×1 at 0.5600 0.5656 0.3680; neighbours 6 O at 2.17–2.61 Å
Bi ×1 at 0.5270 0.0611 0.8680; neighbours 6 O at 2.21–2.76 Å
Bi ×1 at 0.0475 0.3481 0.6033; neighbours 7 O at 2.17–2.91 Å
Pb ×1 at 0.0115 0.8463 0.1249; neighbours 8 O at 2.38–2.90 Å
O ×1 at 0.9052 0.4688 0.1623; neighbours 1 Ti at 1.95 Å, 1 Fe at 2.01 Å, 1 Bi at 2.23 Å, 1 Pb at 2.50 Å
O ×1 at 0.8838 0.9833 0.6685; neighbours 2 Fe at 1.94–1.98 Å, 2 Bi at 2.23–2.62 Å
O ×1 at 0.4109 0.4700 0.1507; neighbours 1 Ti at 1.91 Å, 1 Fe at 1.95 Å, 1 Pb at 2.38 Å, 1 Bi at 2.61 Å
O ×1 at 0.3815 0.0024 0.6639; neighbours 2 Fe at 1.97–2.00 Å, 2 Bi at 2.21–2.39 Å
O ×1 at 0.9046 0.2183 0.4048; neighbours 2 Fe at 1.97–2.07 Å, 2 Bi at 2.17–2.52 Å
O ×1 at 0.9056 0.7362 0.9118; neighbours 1 Fe at 1.98 Å, 1 Ti at 2.00 Å, 1 Bi at 2.22 Å, 1 Pb at 2.47 Å
O ×1 at 0.3991 0.2206 0.4102; neighbours 2 Fe at 1.97–2.03 Å, 2 Bi at 2.17–2.49 Å
O ×1 at 0.4260 0.7310 0.8977; neighbours 1 Fe at 1.99 Å, 1 Ti at 2.00 Å, 1 Bi at 2.21 Å, 1 Pb at 2.55 Å
O ×1 at 0.8710 0.6923 0.4228; neighbours 1 Fe at 1.85 Å, 2 Bi at 2.29–2.55 Å, 1 Pb at 2.90 Å
O ×1 at 0.9013 0.2378 0.9101; neighbours 1 Ti at 1.73 Å, 2 Bi at 2.76–2.91 Å, 1 Pb at 2.90 Å
O ×1 at 0.4310 0.9508 0.1391; neighbours 1 Fe at 1.82 Å, 1 Bi at 2.57 Å, 1 Ti at 2.58 Å, 2 Pb at 2.61–2.87 Å
O ×1 at 0.3705 0.4857 0.6328; neighbours 1 Fe at 1.85 Å, 2 Bi at 2.29–2.54 Å
Volume 263.0 Å³ per formula unit, formation energy -1.687 eV/atom

### PbFe2Bi2TiO9
Space group P3 (No. 143), 30 atoms in the conventional cell
Cell: a = 5.571 Å, c = 13.821 Å
Ti ×1 at 0.0000 0.0000 0.1430; neighbours 6 O at 1.85–2.12 Å
Ti ×1 at 0.3333 0.6667 0.8082; neighbours 6 O at 1.85–2.14 Å
Fe ×1 at 0.6667 0.3333 0.4816; neighbours 6 O at 1.94–2.11 Å
Fe ×1 at 0.6667 0.3333 0.9840; neighbours 6 O at 1.96–2.09 Å
Fe ×1 at 0.0000 0.0000 0.6513; neighbours 6 O at 1.96–2.09 Å
Fe ×1 at 0.3333 0.6667 0.3142; neighbours 6 O at 1.94–2.11 Å
Bi ×1 at 0.3333 0.6667 0.5344; neighbours 6 O at 2.24–2.57 Å
Bi ×1 at 0.6667 0.3333 0.6995; neighbours 6 O at 2.22–2.59 Å
Bi ×1 at 0.0000 0.0000 0.3671; neighbours 6 O at 2.22–2.58 Å
Bi ×1 at 0.3333 0.6667 0.0316; neighbours 6 O at 2.20–2.63 Å
Pb ×1 at 0.6667 0.3333 0.2177; neighbours 9 O at 2.49–3.04 Å
Pb ×1 at 0.0000 0.0000 0.8854; neighbours 9 O at 2.51–3.03 Å
O ×3 at 0.3359 0.2117 0.0803; neighbours 1 Ti at 1.85 Å, 1 Fe at 2.09 Å, 1 Pb at 2.49 Å, 1 Bi at 2.63 Å
O ×3 at 0.0186 0.5642 0.4174; neighbours 2 Fe at 1.94–2.11 Å, 2 Bi at 2.24–2.58 Å
O ×3 at 0.6686 0.8853 0.7468; neighbours 1 Ti at 1.85 Å, 1 Fe at 2.09 Å, 1 Pb at 2.51 Å, 1 Bi at 2.59 Å
O ×3 at 0.1959 0.8842 0.2500; neighbours 1 Fe at 1.94 Å, 1 Ti at 2.12 Å, 1 Bi at 2.22 Å, 2 Pb at 2.60–3.04 Å
O ×3 at 0.8812 0.2329 0.5848; neighbours 2 Fe at 1.96–2.11 Å, 2 Bi at 2.22–2.57 Å
O ×3 at 0.5283 0.5488 0.9168; neighbours 1 Fe at 1.96 Å, 1 Ti at 2.14 Å, 1 Bi at 2.20 Å, 2 Pb at 2.61–3.03 Å
Volume 185.7 Å³ per formula unit, formation energy -1.776 eV/atom